## Relaxed crystal structures (calculated, from a machine-learned potential, ±5 kJ/mol per atom)

### CaSn2P2O8
Space group P1 (No. 1), 52 atoms in the conventional cell
Cell: a = 5.090 Å, b = 9.156 Å, c = 17.243 Å, α = 85.22 °, β = 81.75 °, γ = 73.99 °
Ca ×1 at 0.6068 0.1691 0.1718; neighbours 7 O at 2.28–3.09 Å
Ca ×1 at 0.9487 0.3259 0.3323; neighbours 7 O at 2.29–3.13 Å
Ca ×1 at 0.0478 0.6705 0.6760; neighbours 6 O at 2.24–2.50 Å
Ca ×1 at 0.3966 0.8455 0.8166; neighbours 6 O at 2.26–2.55 Å
Sn ×1 at 0.8392 0.8271 0.0064; neighbours 4 O at 2.14–2.70 Å
Sn ×1 at 0.6758 0.6519 0.4899; neighbours 4 O at 2.13–2.46 Å
Sn ×1 at 0.1783 0.1911 0.9855; neighbours 5 O at 2.11–2.90 Å
Sn ×1 at 0.4392 0.5576 0.0292; neighbours 6 O at 2.31–2.91 Å
Sn ×1 at 0.3257 0.2753 0.5321; neighbours 4 O at 2.14–2.81 Å
Sn ×1 at 0.1583 0.2746 0.7616; neighbours 5 O at 2.20–2.89 Å
Sn ×1 at 0.8356 0.7476 0.2517; neighbours 5 O at 2.22–2.88 Å
Sn ×1 at 0.0276 0.9272 0.4673; neighbours 6 O at 2.29–2.83 Å
P ×1 at 0.9937 0.4139 0.1311; neighbours 4 O at 1.52–1.57 Å
P ×1 at 0.4053 0.5642 0.3672; neighbours 4 O at 1.51–1.57 Å
P ×1 at 0.9996 0.5871 0.8729; neighbours 4 O at 1.52–1.59 Å
P ×1 at 0.6790 0.0713 0.8706; neighbours 4 O at 1.51–1.58 Å
P ×1 at 0.4505 0.9160 0.6179; neighbours 4 O at 1.52–1.58 Å
P ×1 at 0.5352 0.0848 0.3709; neighbours 4 O at 1.52–1.56 Å
P ×1 at 0.5996 0.4361 0.6361; neighbours 4 O at 1.51–1.57 Å
P ×1 at 0.3382 0.9321 0.1295; neighbours 4 O at 1.51–1.57 Å
O ×1 at 0.2412 0.6518 0.8781; neighbours 1 P at 1.52 Å, 1 Ca at 2.26 Å, 1 Sn at 2.91 Å
O ×1 at 0.4445 0.0563 0.0765; neighbours 1 P at 1.56 Å, 2 Sn at 2.28–2.70 Å, 1 Ca at 2.36 Å
O ×1 at 0.2219 0.0986 0.3849; neighbours 1 P at 1.55 Å, 1 Ca at 2.35 Å, 1 Sn at 2.35 Å
O ×1 at 0.3420 0.7141 0.4126; neighbours 1 P at 1.57 Å, 2 Sn at 2.23–2.33 Å
O ×1 at 0.8105 0.6229 0.9543; neighbours 1 P at 1.59 Å, 2 Sn at 2.19–2.32 Å
O ×1 at 0.5942 0.5807 0.2899; neighbours 1 P at 1.55 Å, 1 Sn at 2.22 Å, 1 Ca at 2.65 Å
O ×1 at 0.4711 0.7858 0.0817; neighbours 1 P at 1.57 Å, 2 Sn at 2.22–2.40 Å
O ×1 at 0.9884 0.0307 0.8534; neighbours 1 P at 1.51 Å, 1 Ca at 2.34 Å, 1 Sn at 2.89 Å
O ×1 at 0.6575 0.2898 0.5919; neighbours 1 P at 1.53 Å, 1 Sn at 2.14 Å
O ×1 at 0.5872 0.4486 0.4213; neighbours 1 P at 1.55 Å, 1 Ca at 2.31 Å, 2 Sn at 2.46–2.81 Å
O ×1 at 0.0804 0.4134 0.8673; neighbours 1 P at 1.54 Å, 2 Sn at 2.23–2.75 Å
O ×1 at 0.3134 0.8400 0.6890; neighbours 1 P at 1.53 Å, 2 Ca at 2.31–2.36 Å
O ×1 at 0.5890 0.9325 0.9167; neighbours 1 P at 1.58 Å, 2 Sn at 2.14–2.90 Å, 1 Ca at 2.39 Å
O ×1 at 0.1513 0.5212 0.3531; neighbours 1 P at 1.51 Å, 1 Ca at 2.37 Å, 1 Sn at 2.88 Å
O ×1 at 0.7139 0.3954 0.1135; neighbours 1 P at 1.55 Å, 1 Sn at 2.31 Å, 1 Ca at 2.39 Å
O ×1 at 0.9877 0.5788 0.1387; neighbours 1 P at 1.52 Å, 2 Sn at 2.49–2.73 Å
O ×1 at 0.0907 0.3068 0.2002; neighbours 1 P at 1.53 Å, 2 Ca at 2.29–2.58 Å
O ×1 at 0.5630 0.2055 0.9250; neighbours 1 P at 1.54 Å, 1 Sn at 2.11 Å
O ×1 at 0.7063 0.9212 0.3593; neighbours 1 P at 1.52 Å, 2 Sn at 2.44–2.66 Å
O ×1 at 0.5975 0.1938 0.3027; neighbours 1 P at 1.53 Å, 2 Ca at 2.28–2.55 Å
O ×1 at 0.8579 0.4756 0.6499; neighbours 1 P at 1.51 Å, 1 Ca at 2.35 Å, 1 Sn at 2.85 Å
O ×1 at 0.6166 0.1367 0.4458; neighbours 1 P at 1.56 Å, 2 Sn at 2.16–2.47 Å, 1 Ca at 3.13 Å
O ×1 at 0.0278 0.9745 0.1428; neighbours 1 P at 1.51 Å, 1 Ca at 2.40 Å
O ×1 at 0.5288 0.0965 0.7973; neighbours 1 P at 1.54 Å, 1 Sn at 2.25 Å, 1 Ca at 2.55 Å
O ×1 at 0.4294 0.5664 0.5834; neighbours 1 P at 1.57 Å, 1 Sn at 2.13 Å, 1 Ca at 2.36 Å
O ×1 at 0.7616 0.8640 0.6168; neighbours 1 P at 1.52 Å, 1 Ca at 2.24 Å, 1 Sn at 2.83 Å
O ×1 at 0.8421 0.6679 0.8053; neighbours 1 P at 1.53 Å, 2 Ca at 2.32–2.39 Å
O ×1 at 0.3895 0.8617 0.5395; neighbours 1 P at 1.58 Å, 2 Sn at 2.22–2.29 Å
O ×1 at 0.2114 0.3585 0.0584; neighbours 1 P at 1.57 Å, 2 Sn at 2.12–2.40 Å, 1 Ca at 3.09 Å
O ×1 at 0.4719 0.9187 0.2052; neighbours 1 P at 1.54 Å, 1 Sn at 2.27 Å, 1 Ca at 2.57 Å
O ×1 at 0.3989 0.4343 0.7123; neighbours 1 P at 1.55 Å, 1 Sn at 2.20 Å, 1 Ca at 2.50 Å
O ×1 at 0.3321 0.0884 0.6168; neighbours 1 P at 1.53 Å, 1 Sn at 2.15 Å
Volume 190.9 Å³ per formula unit, formation energy -3049 kJ/mol

### Mn4OF6
Space group P6_3mc (No. 186), 22 atoms in the conventional cell
Cell: a = 7.291 Å, c = 5.490 Å
Mn ×2 at 0.3333 0.6667 0.9835; neighbours 1 O at 1.94 Å, 3 F at 2.07 Å
Mn ×6 at 0.6325 0.8163 0.5014; neighbours 1 O at 2.02 Å, 5 F at 2.15–2.31 Å
O ×2 at 0.3333 0.6667 0.6297; neighbours 4 Mn at 1.94–2.02 Å
F ×6 at 0.1299 0.8701 0.8920; neighbours 3 Mn at 2.15–2.25 Å
F ×6 at 0.0824 0.5412 0.2269; neighbours 3 Mn at 2.07–2.31 Å
Volume 126.3 Å³ per formula unit, formation energy -2909 kJ/mol

### V2N2S3O12
Space group P2_13 (No. 198), 76 atoms in the conventional cell
Cell: a = 9.733 Å
V ×4 at 0.3363 0.3363 0.3363; neighbours 6 O at 1.99 Å
V ×4 at 0.6040 0.6040 0.6040; neighbours 6 O at 1.99 Å
S ×12 at 0.0194 0.2096 0.3765; neighbours 4 O at 1.45–1.48 Å
N ×4 at 0.0386 0.0386 0.0386
N ×4 at 0.8181 0.8181 0.8181
O ×12 at 0.0044 0.0643 0.3357; neighbours 1 S at 1.48 Å, 1 V at 1.99 Å
O ×12 at 0.2661 0.4949 0.4451; neighbours 1 S at 1.46 Å, 1 V at 1.99 Å
O ×12 at 0.0394 0.7967 0.2295; neighbours 1 S at 1.45 Å, 1 V at 1.99 Å
O ×12 at 0.1649 0.2411 0.3967; neighbours 1 S at 1.46 Å, 1 V at 2.00 Å
Volume 230.5 Å³ per formula unit, formation energy -2086 kJ/mol

### FeSiGe
Space group Cmce (No. 64), 48 atoms in the conventional cell
Cell: a = 10.128 Å, b = 7.932 Å, c = 7.992 Å
Fe ×8 at 0.7161 0.0000 0.0000; neighbours 4 Si at 2.36–2.46 Å, 4 Ge at 2.39–2.41 Å, 2 Fe at 3.06 Å
Fe ×8 at 0.5000 0.8079 0.8130; neighbours 4 Si at 2.35–2.49 Å, 4 Ge at 2.39–2.48 Å, 2 Fe at 3.06 Å
Si ×16 at 0.1267 0.9578 0.2305; neighbours 4 Fe at 2.35–2.49 Å, 2 Si at 2.52–2.57 Å, 3 Ge at 2.54–2.67 Å
Ge ×16 at 0.3718 0.7752 0.5507; neighbours 4 Fe at 2.39–2.48 Å, 3 Si at 2.54–2.67 Å, 2 Ge at 2.60–2.63 Å
Volume 40.1 Å³ per formula unit, formation energy -33 kJ/mol

### Ag3Au
Space group Pm-3m (No. 221), 4 atoms in the conventional cell
Cell: a = 4.052 Å
Ag ×3 at 0.5000 0.0000 0.5000; neighbours 8 Ag at 2.87 Å, 4 Au at 2.87 Å
Au ×1 at 0.0000 0.0000 0.0000; neighbours 12 Ag at 2.87 Å
Volume 66.5 Å³ per formula unit, formation energy -17 kJ/mol

### Te2Br
Space group Pnma (No. 62), 24 atoms in the conventional cell
Cell: a = 14.946 Å, b = 3.994 Å, c = 12.840 Å
Te ×4 at 0.7175 0.2500 0.5417; neighbours 3 Te at 2.82–2.92 Å
Te ×4 at 0.6785 0.7500 0.6901; neighbours 2 Te at 2.82 Å, 2 Br at 3.00 Å
Te ×4 at 0.4107 0.2500 0.9223; neighbours 3 Te at 2.85–2.92 Å
Te ×4 at 0.4252 0.7500 0.7653; neighbours 2 Te at 2.85 Å, 2 Br at 2.90 Å
Br ×4 at 0.1532 0.2500 0.6381; neighbours 2 Te at 3.00 Å
Br ×4 at 0.4478 0.2500 0.6032; neighbours 2 Te at 2.90 Å
Volume 95.8 Å³ per formula unit, formation energy -45 kJ/mol

### MgV4O10
Space group P1 (No. 1), 15 atoms in the conventional cell
Cell: a = 4.841 Å, b = 5.333 Å, c = 6.476 Å, α = 101.35 °, β = 111.83 °, γ = 92.04 °
Mg ×1 at 0.2853 0.1517 0.0636; neighbours 6 O at 1.94–2.14 Å
V ×1 at 0.0732 0.7363 0.7011; neighbours 6 O at 1.74–2.24 Å
V ×1 at 0.3990 0.7559 0.2991; neighbours 6 O at 1.68–2.09 Å
V ×1 at 0.9114 0.2689 0.3056; neighbours 6 O at 1.70–2.13 Å
V ×1 at 0.6119 0.2503 0.7162; neighbours 6 O at 1.61–2.25 Å
O ×1 at 0.1223 0.6229 0.4121; neighbours 3 V at 1.92–1.98 Å
O ×1 at 0.7293 0.8573 0.6020; neighbours 3 V at 1.74–2.25 Å
O ×1 at 0.8771 0.3697 0.6070; neighbours 3 V at 1.83–2.02 Å
O ×1 at 0.2858 0.1255 0.3892; neighbours 3 V at 1.92–2.09 Å, 1 Mg at 2.14 Å
O ×1 at 0.8863 0.2523 0.9968; neighbours 2 V at 1.81–1.94 Å, 1 Mg at 1.94 Å
O ×1 at 0.1218 0.7569 0.9869; neighbours 2 V at 1.76–1.97 Å, 1 Mg at 2.12 Å
O ×1 at 0.5401 0.4863 0.2206; neighbours 2 V at 1.68–2.13 Å, 1 Mg at 1.98 Å
O ×1 at 0.3210 0.0151 0.7671; neighbours 2 V at 1.75–2.01 Å, 1 Mg at 1.99 Å
O ×1 at 0.4611 0.5043 0.7785; neighbours 2 V at 1.61–2.24 Å
O ×1 at 0.6696 0.9967 0.2271; neighbours 2 V at 1.70–2.04 Å, 1 Mg at 2.06 Å
Volume 151.1 Å³ per formula unit, formation energy -3514 kJ/mol

### Sr2CoTeO6
Space group P2_1/c (No. 14), 20 atoms in the conventional cell
Cell: a = 5.621 Å, b = 5.585 Å, c = 9.691 Å, β = 125.37 °
Sr ×4 at 0.7471 0.5167 0.2501; neighbours 12 O at 2.52–3.15 Å
Co ×2 at 0.0000 0.5000 0.0000; neighbours 6 O at 2.09 Å
Te ×2 at 0.5000 0.5000 0.5000; neighbours 6 O at 1.91 Å
O ×4 at 0.2682 0.7833 0.0287; neighbours 1 Te at 1.91 Å, 1 Co at 2.09 Å, 4 Sr at 2.55–3.14 Å
O ×4 at 0.3142 0.2630 0.0284; neighbours 1 Te at 1.91 Å, 1 Co at 2.09 Å, 4 Sr at 2.55–3.15 Å
O ×4 at 0.2063 0.0053 0.7612; neighbours 1 Te at 1.91 Å, 1 Co at 2.09 Å, 4 Sr at 2.52–3.11 Å
Volume 124.0 Å³ per formula unit, formation energy -2172 kJ/mol